## Crystal structures (computed, ±3 kJ/mol per atom)

### Ga5Ti24S48
Space group Pmn2_1 (No. 31), 154 atoms in the conventional cell
Cell: a = 6.980 Å, b = 41.875 Å, c = 9.868 Å
Ti ×4; neighbours 6 S at 2.37–2.51 Å
Ti ×2; neighbours 6 S at 2.37–2.53 Å
Ti ×4; neighbours 6 S at 2.37–2.55 Å
Ti ×2; neighbours 6 S at 2.33–2.56 Å
Ti ×2; neighbours 6 S at 2.39–2.48 Å
Ti ×2; neighbours 6 S at 2.37–2.52 Å
Ti ×4; neighbours 6 S at 2.37–2.54 Å
Ti ×2; neighbours 6 S at 2.33–2.57 Å
Ti ×2; neighbours 6 S at 2.39–2.49 Å
Ti ×4; neighbours 6 S at 2.37–2.55 Å
Ti ×2; neighbours 6 S at 2.38–2.54 Å
Ti ×2; neighbours 6 S at 2.37–2.54 Å
Ti ×4; neighbours 6 S at 2.38–2.54 Å
Ti ×2; neighbours 6 S at 2.37–2.54 Å
Ti ×2; neighbours 6 S at 2.37–2.55 Å
Ti ×4; neighbours 6 S at 2.37–2.54 Å
Ti ×2; neighbours 6 S at 2.37–2.54 Å
Ti ×2; neighbours 6 S at 2.37–2.54 Å
Ga ×2; neighbours 4 S at 2.26 Å
Ga ×2; neighbours 4 S at 2.25–2.27 Å
Ga ×2; neighbours 4 S at 2.27 Å
Ga ×2; neighbours 4 S at 2.27 Å
Ga ×2; neighbours 4 S at 2.27 Å
S ×4; neighbours 3 Ti at 2.37–2.42 Å
S ×2; neighbours 3 Ti at 2.37–2.44 Å
S ×4; neighbours 3 Ti at 2.33–2.48 Å
S ×4; neighbours 3 Ti at 2.39–2.45 Å
S ×2; neighbours 1 Ga at 2.27 Å, 3 Ti at 2.48–2.51 Å
S ×2; neighbours 3 Ti at 2.33–2.43 Å
S ×2; neighbours 3 Ti at 2.37–2.43 Å
S ×4; neighbours 1 Ga at 2.26 Å, 3 Ti at 2.52–2.56 Å
S ×2; neighbours 3 Ti at 2.42 Å
S ×2; neighbours 1 Ga at 2.26 Å, 3 Ti at 2.55 Å
S ×2; neighbours 3 Ti at 2.37–2.43 Å
S ×4; neighbours 3 Ti at 2.34–2.48 Å
S ×2; neighbours 3 Ti at 2.33–2.43 Å
S ×2; neighbours 1 Ga at 2.27 Å, 3 Ti at 2.49–2.51 Å
S ×2; neighbours 3 Ti at 2.37–2.42 Å
S ×4; neighbours 3 Ti at 2.37 Å
S ×4; neighbours 1 Ga at 2.26 Å, 3 Ti at 2.52–2.54 Å
S ×2; neighbours 3 Ti at 2.37 Å
S ×2; neighbours 3 Ti at 2.42–2.44 Å
S ×2; neighbours 3 Ti at 2.37 Å
S ×2; neighbours 1 Ga at 2.28 Å, 3 Ti at 2.54 Å
S ×4; neighbours 3 Ti at 2.37 Å
S ×4; neighbours 1 Ga at 2.27 Å, 3 Ti at 2.55–2.57 Å
S ×2; neighbours 3 Ti at 2.37 Å
S ×2; neighbours 1 Ga at 2.27 Å, 3 Ti at 2.54 Å
S ×2; neighbours 1 Ga at 2.25 Å, 3 Ti at 2.55 Å
S ×2; neighbours 3 Ti at 2.37 Å
S ×4; neighbours 3 Ti at 2.37 Å
S ×4; neighbours 1 Ga at 2.27 Å, 3 Ti at 2.54 Å
S ×2; neighbours 3 Ti at 2.37 Å
S ×2; neighbours 1 Ga at 2.28 Å, 3 Ti at 2.54 Å
S ×2; neighbours 1 Ga at 2.27 Å, 3 Ti at 2.54 Å
S ×2; neighbours 3 Ti at 2.37 Å
S ×4; neighbours 1 Ga at 2.27 Å, 3 Ti at 2.54 Å
S ×2; neighbours 1 Ga at 2.27 Å, 3 Ti at 2.54 Å
S ×2; neighbours 1 Ga at 2.27 Å, 3 Ti at 2.54 Å
Volume 1442.2 Å³ per formula unit, formation energy -10489 kJ/mol

### NaNdS2
Space group P4/mmm (No. 123), 4 atoms in the conventional cell
Cell: a = 4.071 Å, c = 5.509 Å
Na ×1; neighbours 6 S at 2.75–2.88 Å
Nd ×1; neighbours 6 S at 2.75–2.88 Å
S ×1; neighbours 2 Na at 2.75 Å, 4 Nd at 2.88 Å
S ×1; neighbours 2 Nd at 2.75 Å, 4 Na at 2.88 Å
Volume 91.3 Å³ per formula unit, formation energy -771 kJ/mol

### VN3Cl5
Space group P2_1/m (No. 11), 36 atoms in the conventional cell
Cell: a = 7.414 Å, b = 9.787 Å, c = 13.015 Å, β = 90.20 °
V ×2; neighbours 1 N at 1.79 Å, 4 Cl at 2.17–2.22 Å
V ×2; neighbours 1 N at 1.79 Å, 4 Cl at 2.17–2.22 Å
N ×2; neighbours 1 Cl at 1.57 Å, 1 V at 1.79 Å
N ×2; neighbours 1 Cl at 1.57 Å, 1 V at 1.79 Å
N ×4
N ×4
Cl ×2; neighbours 1 V at 2.17 Å
Cl ×2; neighbours 1 V at 2.17 Å
Cl ×2; neighbours 1 N at 1.57 Å
Cl ×2; neighbours 1 N at 1.57 Å
Cl ×4; neighbours 1 V at 2.21 Å
Cl ×4; neighbours 1 V at 2.21 Å
Cl ×2; neighbours 1 V at 2.22 Å
Cl ×2; neighbours 1 V at 2.22 Å
Volume 236.1 Å³ per formula unit, formation energy 636 kJ/mol